## ErTa3O9 polymorphs (calculated, ±2 kcal/mol)

A) Pnma, 148.8 Å³ per formula unit, energy above the lowest 1.6 kcal/mol; a = 6.369 Å, b = 7.536 Å, c = 12.397 Å
   Er: 9 O at 2.33–2.54 Å
   Ta: 6 to 7 O at 1.92–2.21 Å
   O: 2 to 3 Ta at 1.92–2.21 Å, 0 to 2 Er at 2.33–2.54 Å
B) P2_1, 158.1 Å³ per formula unit, energy above the lowest 0.0 kcal/mol; a = 5.208 Å, b = 7.431 Å, c = 8.178 Å, β = 92.5 °
   Er: 8 O at 2.29–2.48 Å
   Ta: 6 O at 1.83–2.19 Å
   O: 2 Ta at 1.83–2.19 Å, 0 to 2 Er at 2.29–2.48 Å